# Relaxed crystal structures (computed, machine-learned potential, ±0.05 eV/atom)

### Tb3TlC
Space group Pm-3m (No. 221), 5 atoms in the conventional cell
Cell: a = 4.894 Å
Tb ×3 at 0.0000 0.0000 0.5000; neighbours 2 C at 2.45 Å, 4 Tl at 3.46 Å, 8 Tb at 3.46 Å
Tl ×1 at 0.5000 0.5000 0.5000; neighbours 12 Tb at 3.46 Å
C ×1 at 0.0000 0.0000 0.0000; neighbours 6 Tb at 2.45 Å
Volume 117.2 Å³ per formula unit, formation energy -0.607 eV/atom
Same arrangement of atoms: Cr3IrN, Ca3AuN, AlFe3N, La3InN

### TcC
Space group Fm-3m (No. 225), 8 atoms in the conventional cell
Cell: a = 4.301 Å
Tc ×4 at 0.5000 0.0000 0.5000; neighbours 6 C at 2.15 Å, 12 Tc at 3.04 Å
C ×4 at 0.0000 0.0000 0.5000; neighbours 6 Tc at 2.15 Å
Volume 19.9 Å³ per formula unit, formation energy 0.591 eV/atom
Same arrangement of atoms: HoSb, PuB, NdSb, RbB

### Tc3C
Space group P6_322 (No. 182), 8 atoms in the conventional cell
Cell: a = 4.973 Å, c = 4.603 Å
Tc ×6 at 0.3219 0.0000 0.5000; neighbours 2 C at 2.04 Å, 12 Tc at 2.77–2.92 Å
C ×2 at 0.6667 0.3333 0.7500; neighbours 6 Tc at 2.04 Å
Volume 49.3 Å³ per formula unit, formation energy 0.033 eV/atom
Same arrangement of atoms: Fe3C, Fe3B

* * *

# Relaxed crystal structure (±6 kJ/mol per atom)

### ThUC2
Space group R-3m (No. 166), 12 atoms in the conventional cell
Cell: a = 3.613 Å, c = 17.745 Å
Th ×3 at 0.3333 0.6667 0.1667; neighbours 6 C at 2.70 Å, 6 Th at 3.61 Å, 6 U at 3.62 Å
U ×3 at 0.0000 0.0000 0.0000; neighbours 6 C at 2.43 Å, 6 U at 3.61 Å, 6 Th at 3.62 Å
C ×6 at 0.0000 0.0000 0.2634; neighbours 3 U at 2.43 Å, 3 Th at 2.70 Å
Volume 66.9 Å³ per formula unit, formation energy −181 kJ/mol